# Relaxed crystal structures (computed, from a machine-learned potential, ±1.2 kcal/mol per atom)

MgFe6Sb10I6O18
Space group P1 (No. 1), 41 atoms in the conventional cell
Cell: a = 7.983 Å, b = 8.835 Å, c = 12.616 Å, α = 75.28 °, β = 85.53 °, γ = 71.10 °
Mg ×1 at 0.7327 0.3288 0.7215
Fe ×1 at 0.7284 0.9525 0.3445
Fe ×1 at 0.2839 0.0294 0.6424
Fe ×1 at 0.0266 0.9404 0.1343
Fe ×1 at 0.0014 0.0207 0.8806
Fe ×1 at 0.6167 0.0973 0.0575
Fe ×1 at 0.3904 0.9238 0.9489
Sb ×1 at 0.8746 0.1445 0.4966
Sb ×1 at 0.1418 0.7843 0.5111
Sb ×1 at 0.2583 0.1332 0.2614
Sb ×1 at 0.7303 0.9146 0.7412
Sb ×1 at 0.3950 0.2928 0.7590
Sb ×1 at 0.4807 0.7647 0.2388
Sb ×1 at 0.1880 0.2772 0.9932
Sb ×1 at 0.8145 0.7348 0.0110
Sb ×1 at 0.7962 0.3095 0.2029
Sb ×1 at 0.2057 0.6871 0.8055
I ×1 at 0.7258 0.3932 0.9270
I ×1 at 0.2940 0.6361 0.0687
I ×1 at 0.9314 0.6614 0.2924
I ×1 at 0.0239 0.3755 0.5924
I ×1 at 0.4847 0.2774 0.4076
I ×1 at 0.5374 0.7088 0.5991
O ×1 at 0.1488 0.0659 0.9871
O ×1 at 0.8566 0.9429 0.0179
O ×1 at 0.8873 0.9251 0.4655
O ×1 at 0.1431 0.0081 0.5241
O ×1 at 0.7844 0.0938 0.1933
O ×1 at 0.2192 0.9108 0.7975
O ×1 at 0.4342 0.1652 0.9206
O ×1 at 0.5628 0.8598 0.0923
O ×1 at 0.8138 0.0881 0.7681
O ×1 at 0.2292 0.9264 0.2258
O ×1 at 0.4713 0.0796 0.7069
O ×1 at 0.5075 0.9391 0.3015
O ×1 at 0.0405 0.2554 0.1434
O ×1 at 0.9634 0.7570 0.8650
O ×1 at 0.0819 0.7361 0.6646
O ×1 at 0.9251 0.2250 0.3442
O ×1 at 0.6329 0.8395 0.8907
O ×1 at 0.3701 0.1943 0.1156
Volume 814.2 Å³ per formula unit, formation energy -1179 kcal/mol

Zn2PbB2O6
Space group Pccn (No. 56), 44 atoms in the conventional cell
Cell: a = 4.954 Å, b = 11.085 Å, c = 10.610 Å
Zn ×8 at 0.6791 0.9994 0.6502
B ×8 at 0.1944 0.6037 0.0841
Pb ×4 at 0.7500 0.7500 0.9360
O ×8 at 0.1545 0.8759 0.9782
O ×8 at 0.8156 0.4458 0.3116
O ×8 at 0.0797 0.3725 0.9135
Volume 145.7 Å³ per formula unit, formation energy -541 kcal/mol

BiSbO4
Space group C2/c (No. 15), 24 atoms in the conventional cell
Cell: a = 12.002 Å, b = 4.872 Å, c = 5.433 Å, β = 105.67 °
Bi ×4 at 0.5000 0.2607 0.7500
Sb ×4 at 0.7500 0.2500 0.5000
O ×8 at 0.4044 0.4064 0.0383
O ×8 at 0.3119 0.0490 0.3262
Volume 76.5 Å³ per formula unit, formation energy -211 kcal/mol

SrCa7Mn5Ti3O21
Space group P1 (No. 1), 148 atoms in the conventional cell
Cell: a = 10.895 Å, b = 10.936 Å, c = 15.353 Å, α = 89.67 °, β = 89.91 °, γ = 89.08 °
Sr: neighbours 7 to 10 O at 2.38–3.30 Å
Ca: neighbours 7 to 10 O at 2.23–3.14 Å
Ti: neighbours 4 to 6 O at 1.74–2.37 Å
Mn: neighbours 4 to 6 O at 1.83–2.54 Å
O: neighbours 0 to 2 Mn at 1.83–2.54 Å, 0 to 4 Ca at 2.23–3.14 Å, 0 to 2 Sr at 2.38–3.30 Å, 0 to 2 Ti at 1.74–2.37 Å
Volume 457.2 Å³ per formula unit, formation energy -2463 kcal/mol

Mo3C8N2Se13
Space group Cm (No. 8), 52 atoms in the conventional cell
Cell: a = 10.710 Å, b = 17.498 Å, c = 6.347 Å, β = 113.68 °
Mo ×4 at 0.5666 0.4211 0.6166
Mo ×2 at 0.3233 0.5000 0.4910
C ×4 at 0.0571 0.3374 0.0080
C ×4 at 0.9118 0.3387 0.8538
C ×4 at 0.9924 0.3788 0.7500
C ×4 at 0.1224 0.4063 0.9414
Se ×4 at 0.3303 0.3536 0.4404
Se ×2 at 0.2807 0.0000 0.6831
Se ×4 at 0.3999 0.3990 0.8088
Se ×2 at 0.2011 0.0000 0.9721
Se ×4 at 0.7325 0.3004 0.7924
Se ×2 at 0.0609 0.5000 0.4334
Se ×4 at 0.6450 0.3204 0.3994
Se ×2 at 0.6179 0.0000 0.1129
Se ×2 at 0.4661 0.5000 0.2639
N ×4 at 0.0165 0.2956 0.7860
Volume 544.7 Å³ per formula unit, formation energy 389 kcal/mol

LiMg6BO7
Space group Cm (No. 8), 30 atoms in the conventional cell
Cell: a = 5.917 Å, b = 5.926 Å, c = 8.440 Å, β = 91.04 °
Li ×2 at 0.4891 0.5000 0.9976
Mg ×2 at 0.5027 0.5000 0.4973
Mg ×2 at 0.0012 0.5000 0.5181
Mg ×4 at 0.7566 0.7494 0.7615
Mg ×4 at 0.2432 0.2591 0.2443
B ×2 at 0.8877 0.5000 0.0516
O ×2 at 0.5065 0.5000 0.7472
O ×2 at 0.4992 0.5000 0.2460
O ×2 at 0.9969 0.5000 0.2063
O ×4 at 0.8075 0.7037 0.0025
O ×4 at 0.2511 0.2511 0.4847
Volume 147.9 Å³ per formula unit, formation energy -910 kcal/mol

PrPd2Ge
Space group Pnma (No. 62), 16 atoms in the conventional cell
Cell: a = 7.633 Å, b = 6.935 Å, c = 5.665 Å
Pr ×4 at 0.0350 0.2500 0.8511
Ge ×4 at 0.3778 0.2500 0.1523
Pd ×8 at 0.1755 0.0517 0.4095
Volume 75.0 Å³ per formula unit, formation energy -88 kcal/mol

ZnSiO3
Space group R-3 (No. 148), 30 atoms in the conventional cell
Cell: a = 4.730 Å, c = 13.688 Å
Zn ×6 at 0.6667 0.3333 0.7007
Si ×6 at 0.3333 0.6667 0.8265
O ×18 at 0.0393 0.3239 0.7612
Volume 44.2 Å³ per formula unit, formation energy -296 kcal/mol
Same arrangement of atoms: ZnMnO3, ZnCoO3, NiMnO3